# Relaxed crystal structures (calculated, from a machine-learned potential, ±1.2 kcal/mol per atom)

### Pr3SnC
Space group Cm (No. 8), 10 atoms in the conventional cell
Cell: a = 8.930 Å, b = 8.522 Å, c = 6.165 Å, β = 94.70 °
Pr ×4 at 0.7015 0.7120 0.5843; neighbours 1 C at 2.27 Å, 2 Sn at 3.11–3.19 Å, 8 Pr at 3.61–4.91 Å
Pr ×2 at 0.4149 0.0000 0.0118; neighbours 1 C at 2.27 Å, 2 Sn at 3.12–3.19 Å, 8 Pr at 3.61–4.85 Å
Sn ×2 at 0.4885 0.0000 0.5145; neighbours 6 Pr at 3.11–3.19 Å
C ×2 at 0.1926 0.0000 0.8053; neighbours 3 Pr at 2.27 Å
Volume 233.8 Å³ per formula unit, formation energy 49 kcal/mol

---

### PtC
Space group F-43m (No. 216), 8 atoms in the conventional cell
Cell: a = 4.673 Å
Pt ×4 at 0.7500 0.7500 0.7500; neighbours 4 C at 2.02 Å, 12 Pt at 3.30 Å
C ×4 at 0.0000 0.5000 0.5000; neighbours 4 Pt at 2.02 Å
Volume 25.5 Å³ per formula unit, formation energy 51 kcal/mol

---

### PtC
Space group Amm2 (No. 38), 4 atoms in the conventional cell
Cell: a = 2.733 Å, b = 3.930 Å, c = 4.747 Å
Pt ×2 at 0.0000 0.5000 0.4581; neighbours 3 C at 1.98–2.00 Å, 6 Pt at 2.73–3.08 Å
C ×2 at 0.0000 0.5000 0.0419; neighbours 3 Pt at 1.98–2.00 Å
Volume 25.5 Å³ per formula unit, formation energy 62 kcal/mol

---

### Pt3SnC
Space group Pm-3m (No. 221), 5 atoms in the conventional cell
Cell: a = 4.226 Å
Sn ×1 at 0.5000 0.5000 0.5000; neighbours 12 Pt at 2.99 Å
Pt ×3 at 0.5000 0.0000 0.0000; neighbours 2 C at 2.11 Å, 4 Sn at 2.99 Å, 8 Pt at 2.99 Å
C ×1 at 0.0000 0.0000 0.0000; neighbours 6 Pt at 2.11 Å
Volume 75.5 Å³ per formula unit, formation energy 46 kcal/mol